ZRu2Zn, Z = V, Nb and Ta, space group Fm-3m (No. 225) (calculated, machine-learned potential, ±0.05 eV per atom)

compound	a (Å)	volume per formula unit (Å³)	Z–Ru distance (Å)	formation energy (eV per formula unit)
VRu2Zn	5.972	53.2	2.59	-0.98
NbRu2Zn	6.136	57.8	2.66	-1.18
TaRu2Zn	6.131	57.6	2.65	-1.51